Crystal structure (computed, machine-learned potential, ±3 kJ/mol per atom)

### LiCoMnO4
Space group Imma (No. 74), 28 atoms in the conventional cell
Cell: a = 5.673 Å, b = 5.675 Å, c = 7.963 Å
Li ×4 at 0.0000 0.2500 0.6274; neighbours 4 O at 1.91 Å
Mn ×4 at 0.5000 0.5000 0.5000; neighbours 6 O at 1.89–1.91 Å
Co ×4 at 0.7500 0.7500 0.7500; neighbours 6 O at 1.91 Å
O ×8 at 0.5000 0.5265 0.7365; neighbours 1 Mn at 1.89 Å, 2 Co at 1.91 Å, 1 Li at 1.91 Å
O ×8 at 0.2762 0.7500 0.5102; neighbours 2 Mn at 1.91 Å, 1 Li at 1.91 Å, 1 Co at 1.92 Å
Volume 64.1 Å³ per formula unit, formation energy -1257 kJ/mol